# Relaxed crystal structures (computed, from a machine-learned potential, ±1.5 kcal/mol per atom)

### HfUN2
Space group R-3m (No. 166), 12 atoms in the conventional cell
Cell: a = 3.238 Å, c = 16.964 Å
Hf ×3 at 0.3333 0.6667 0.6667; neighbours 6 N at 2.24 Å
U ×3 at 0.6667 0.3333 0.8333; neighbours 6 N at 2.46 Å
N ×6 at 0.0000 0.0000 0.7395; neighbours 3 Hf at 2.24 Å, 3 U at 2.46 Å
Volume 51.4 Å³ per formula unit, formation energy -161 kcal/mol

---

### HfV2N3
Space group C2/m (No. 12), 12 atoms in the conventional cell
Cell: a = 9.814 Å, b = 3.001 Å, c = 4.346 Å, β = 112.82 °
Hf ×2 at 0.0000 0.0000 0.0000; neighbours 6 N at 2.16 Å
V ×4 at 0.1787 0.5000 0.6409; neighbours 6 N at 2.04–2.26 Å, 2 V at 2.65 Å
N ×4 at 0.3280 0.0000 0.8450; neighbours 4 V at 2.04–2.26 Å, 2 Hf at 2.16 Å
N ×2 at 0.5000 0.5000 0.5000; neighbours 2 Hf at 2.17 Å, 4 V at 2.21 Å
Volume 59.0 Å³ per formula unit, formation energy -183 kcal/mol

---

### ZnHfN2
Space group P3m1 (No. 156), 4 atoms in the conventional cell
Cell: a = 3.246 Å, c = 5.295 Å
Hf ×1 at 0.6667 0.3333 0.7925; neighbours 6 N at 2.11–2.30 Å
Zn ×1 at 0.0000 0.0000 0.3433; neighbours 4 N at 1.94–2.14 Å
N ×1 at 0.0000 0.0000 0.9770; neighbours 1 Zn at 1.94 Å, 3 Hf at 2.11 Å
N ×1 at 0.3333 0.6667 0.5398; neighbours 3 Zn at 2.14 Å, 3 Hf at 2.30 Å
Volume 48.3 Å³ per formula unit, formation energy -104 kcal/mol

---

### ZnHf3N
Space group Cmcm (No. 63), 20 atoms in the conventional cell
Cell: a = 3.309 Å, b = 11.216 Å, c = 8.776 Å
Hf ×8 at 0.5000 0.3712 0.0459; neighbours 2 N at 2.23 Å, 3 Zn at 2.81–2.91 Å, 5 Hf at 3.00–3.21 Å
Hf ×4 at 0.5000 0.0472 0.2500; neighbours 2 N at 2.26 Å, 3 Zn at 2.78–3.37 Å, 10 Hf at 3.14–3.31 Å
Zn ×4 at 0.0000 0.2466 0.2500; neighbours 9 Hf at 2.78–3.37 Å
N ×4 at 0.0000 0.5000 0.0000; neighbours 6 Hf at 2.23–2.26 Å
Volume 81.4 Å³ per formula unit, formation energy -109 kcal/mol

---

### Na3Hf
Space group Cmcm (No. 63), 16 atoms in the conventional cell
Cell: a = 10.842 Å, b = 8.870 Å, c = 5.044 Å
Na ×4 at 0.5000 0.1673 0.7500; neighbours 10 Na at 3.35–3.89 Å, 3 Hf at 3.45–3.55 Å
Na ×8 at 0.7603 0.3713 0.7500; neighbours 4 Hf at 3.31–3.82 Å, 8 Na at 3.32–3.69 Å
Hf ×4 at 0.5000 0.4330 0.2500; neighbours 2 Hf at 2.79 Å, 11 Na at 3.31–3.82 Å
Volume 121.3 Å³ per formula unit, formation energy 53 kcal/mol

---

### Na3Hf
Space group Pm-3m (No. 221), 4 atoms in the conventional cell
Cell: a = 4.879 Å
Na ×3 at 0.0000 0.5000 0.5000; neighbours 8 Na at 3.45 Å, 4 Hf at 3.45 Å
Hf ×1 at 0.0000 0.0000 0.0000; neighbours 12 Na at 3.45 Å
Volume 116.2 Å³ per formula unit, formation energy 82 kcal/mol

---

### NaHf2Nb2SiP5O24
Space group P1 (No. 1), 105 atoms in the conventional cell
Cell: a = 8.725 Å, b = 8.731 Å, c = 22.473 Å, α = 89.82 °, β = 89.97 °, γ = 60.11 °
Na: neighbours 6 O at 2.39–2.67 Å
Hf: neighbours 6 O at 1.93–2.14 Å
Nb: neighbours 6 O at 1.87–2.04 Å
Si: neighbours 4 O at 1.57–1.66 Å
P: neighbours 4 O at 1.50–1.56 Å
O: neighbours 0 to 1 P at 1.50–1.56 Å, 0 to 1 Nb at 1.87–2.04 Å, 0 to 1 Si at 1.57–1.66 Å, 0 to 1 Hf at 1.93–2.14 Å, 0 to 1 Na at 2.39–2.67 Å
Volume 494.7 Å³ per formula unit, formation energy -2356 kcal/mol

---

### Na2HfNbSi2PO12
Space group Cc (No. 9), 76 atoms in the conventional cell
Cell: a = 15.368 Å, b = 8.922 Å, c = 8.996 Å, β = 124.85 °
Na ×4 at 0.6823 0.5590 0.7580; neighbours 8 O at 2.38–3.05 Å
Na ×4 at 0.7609 0.7711 0.4999; neighbours 6 O at 2.37–2.75 Å
Hf ×4 at 0.1048 0.2517 0.0670; neighbours 6 O at 1.95–2.12 Å
Nb ×4 at 0.8936 0.7480 0.9353; neighbours 6 O at 1.90–2.12 Å
Si ×4 at 0.9980 0.9604 0.7575; neighbours 4 O at 1.60–1.66 Å
Si ×4 at 0.3521 0.9006 0.7417; neighbours 4 O at 1.59–1.65 Å
P ×4 at 0.6472 0.8937 0.7526; neighbours 4 O at 1.51–1.56 Å
O ×4 at 0.6589 0.8520 0.9254; neighbours 1 P at 1.51 Å, 1 Hf at 2.08 Å
O ×4 at 0.5785 0.5540 0.9377; neighbours 1 Si at 1.60 Å, 1 Hf at 2.02 Å, 2 Na at 2.57–2.85 Å
O ×4 at 0.4643 0.8391 0.9025; neighbours 1 Si at 1.59 Å, 1 Hf at 1.95 Å
O ×4 at 0.3391 0.1347 0.0494; neighbours 1 Si at 1.65 Å, 1 Nb at 1.94 Å, 1 Na at 2.43 Å
O ×4 at 0.4313 0.4184 0.0883; neighbours 1 Si at 1.66 Å, 1 Nb at 1.90 Å
O ×4 at 0.5395 0.1671 0.0873; neighbours 1 P at 1.56 Å, 1 Nb at 1.98 Å, 1 Na at 3.05 Å
O ×4 at 0.2590 0.1704 0.2503; neighbours 1 Si at 1.61 Å, 1 Hf at 2.10 Å, 2 Na at 2.38–2.40 Å
O ×4 at 0.0718 0.1453 0.2291; neighbours 1 Si at 1.60 Å, 1 Hf at 2.03 Å, 2 Na at 2.40–2.75 Å
O ×4 at 0.6566 0.9387 0.2432; neighbours 1 P at 1.51 Å, 1 Hf at 2.12 Å, 1 Na at 2.43 Å
O ×4 at 0.7334 0.8118 0.7459; neighbours 1 P at 1.54 Å, 1 Nb at 2.12 Å, 2 Na at 2.41–2.51 Å
O ×4 at 0.9146 0.8617 0.7716; neighbours 1 Si at 1.62 Å, 1 Nb at 1.96 Å, 1 Na at 2.37 Å
O ×4 at 0.3465 0.0833 0.7574; neighbours 1 Si at 1.64 Å, 1 Nb at 1.98 Å, 2 Na at 2.53 Å
Volume 253.0 Å³ per formula unit, formation energy -1306 kcal/mol